## Mixtures of solids and their lowest-energy products at 0 K (computed, machine-learned potential)

Bi2O3 + 2 Pr → 2 Bi + Pr2O3
Formation energies (kcal/mol): Bi2O3 -137; Pr 0; Bi 0; Pr2O3 -430.
ΔE = 2×(0) + 1×(-430) − 1×(-137) − 2×(0) = -293 ± 3 kcal/mol

SnCl2 + ZrCl4: no products of lower energy found

TlCl3 + BiCl3: no products of lower energy found
Sm2S3 + Cr2S3 → 2 SmCrS3   -0.19 ± 0.2 eV
CeCl3 + V: no products of lower energy found
3 Hg2Br2 + 2 Cr → 6 Hg + 2 CrBr3   -2.12 ± 0.3 eV
CdI2 + SnI4: no products of lower energy found
GaF3 + CoF2: no products of lower energy found
LiF + 2 IrF4 → IrF3 + LiIrF6   -0.78 ± 0.09 eV
YN + LuN: no products of lower energy found
HfSe2 + Ga2Se3: no products of lower energy found
2 BaS + Ga2S3 → Ba2Ga2S5   -0.99 ± 0.2 eV